## Relaxed crystal structures (calculated, ±0.05 eV/atom)

### Tm5Ni2In4
Space group Pbam (No. 55), 22 atoms in the conventional cell
Cell: a = 7.829 Å, b = 17.635 Å, c = 3.500 Å
Tm ×2 at 0.5000 0.0000 0.0000; neighbours 8 In at 3.15–3.24 Å, 6 Tm at 3.34–4.36 Å
Tm ×4 at 0.7461 0.7783 0.0000; neighbours 4 Ni at 2.84–2.86 Å, 6 In at 3.18–3.27 Å, 7 Tm at 3.50–4.36 Å
Tm ×4 at 0.6202 0.5861 0.0000; neighbours 2 Ni at 2.72 Å, 6 In at 3.10–3.33 Å, 6 Tm at 3.34–3.78 Å
In ×4 at 0.7053 0.4302 0.5000; neighbours 1 Ni at 2.87 Å, 8 Tm at 3.10–3.33 Å, 3 In at 3.20–3.50 Å
In ×4 at 0.5699 0.1518 0.5000; neighbours 2 Ni at 2.78–3.26 Å, 8 Tm at 3.18–3.27 Å, 3 In at 3.20–3.50 Å
Ni ×4 at 0.5253 0.6961 0.5000; neighbours 6 Tm at 2.72–2.86 Å, 3 In at 2.78–3.26 Å
Volume 241.7 Å³ per formula unit, formation energy -0.624 eV/atom

### IrN4Cl3O
Space group P-1 (No. 2), 36 atoms in the conventional cell
Cell: a = 6.878 Å, b = 6.959 Å, c = 15.307 Å, α = 90.18 °, β = 90.97 °, γ = 90.00 °
Ir ×2 at 0.1174 0.5829 0.6475; neighbours 3 N at 1.70–2.03 Å, 1 O at 1.77 Å, 1 Cl at 2.93 Å
Ir ×2 at 0.6177 0.9183 0.1473; neighbours 3 N at 1.70–2.03 Å, 1 O at 1.77 Å, 1 Cl at 2.93 Å
N ×2 at 0.4530 0.8443 0.4283; neighbours 2 Cl at 1.69 Å
N ×2 at 0.9527 0.6554 0.9285; neighbours 2 Cl at 1.69 Å
N ×2 at 0.0497 0.3860 0.7052; neighbours 1 Ir at 1.70 Å
N ×2 at 0.5501 0.1154 0.2055; neighbours 1 Ir at 1.70 Å
N ×2 at 0.9803 0.5772 0.5289; neighbours 1 N at 1.42 Å, 1 Cl at 1.74 Å, 1 Ir at 2.03 Å
N ×2 at 0.8556 0.9399 0.1187; neighbours 1 Ir at 1.71 Å
N ×2 at 0.6447 0.4387 0.3811; neighbours 1 Ir at 1.71 Å
N ×2 at 0.5196 0.0769 0.9712; neighbours 1 N at 1.42 Å, 1 Cl at 1.74 Å, 1 Ir at 2.03 Å
Cl ×2 at 0.2627 0.4363 0.4417; neighbours 1 N at 1.74 Å, 1 Ir at 2.93 Å
Cl ×2 at 0.7624 0.0634 0.9418; neighbours 1 N at 1.74 Å, 1 Ir at 2.93 Å
Cl ×2 at 0.2659 0.9349 0.3674; neighbours 1 N at 1.70 Å
Cl ×2 at 0.1670 0.5681 0.8928; neighbours 1 N at 1.69 Å
Cl ×2 at 0.3324 0.0691 0.6072; neighbours 1 N at 1.69 Å
Cl ×2 at 0.2348 0.4358 0.1321; neighbours 1 N at 1.70 Å
O ×2 at 0.0609 0.8017 0.7001; neighbours 1 Ir at 1.77 Å
O ×2 at 0.5615 0.6997 0.1995; neighbours 1 Ir at 1.77 Å
Volume 183.1 Å³ per formula unit, formation energy 1.127 eV/atom

### Ca3Pd
Space group Pnma (No. 62), 16 atoms in the conventional cell
Cell: a = 7.731 Å, b = 9.720 Å, c = 6.635 Å
Ca ×8 at 0.6718 0.5653 0.8373; neighbours 3 Pd at 3.00–3.39 Å, 11 Ca at 3.59–4.04 Å
Ca ×4 at 0.5393 0.7500 0.3579; neighbours 2 Pd at 2.91–2.98 Å, 12 Ca at 3.71–4.12 Å
Pd ×4 at 0.8773 0.7500 0.5492; neighbours 8 Ca at 2.91–3.39 Å
Volume 124.7 Å³ per formula unit, formation energy -0.376 eV/atom

### MgAl
Space group P-6m2 (No. 187), 2 atoms in the conventional cell
Cell: a = 3.031 Å, c = 4.835 Å
Mg ×1 at 0.3333 0.6667 0.0000; neighbours 6 Al at 2.98 Å, 6 Mg at 3.03 Å
Al ×1 at 0.6667 0.3333 0.5000; neighbours 6 Mg at 2.98 Å
Volume 38.5 Å³ per formula unit, formation energy 0.046 eV/atom